Crystal structures (calculated, from a machine-learned potential, ±1.2 kcal/mol per atom)

### Li4Mn3O7
Space group C2/m (No. 12), 56 atoms in the conventional cell
Cell: a = 5.201 Å, b = 19.643 Å, c = 5.162 Å, β = 113.29 °
Li ×4 at 0.0000 0.8587 0.5000; neighbours 6 O at 2.01–2.13 Å
Li ×4 at 0.5000 0.7844 0.5000; neighbours 6 O at 2.06–2.13 Å
Li ×4 at 0.0000 0.5690 0.5000; neighbours 6 O at 2.06–2.40 Å
Li ×2 at 0.5000 0.5000 0.5000; neighbours 6 O at 2.10 Å
Li ×2 at 0.5000 0.0000 0.0000; neighbours 6 O at 2.00–2.24 Å
Mn ×4 at 0.0000 0.9294 0.0000; neighbours 6 O at 1.90–1.93 Å, 2 Mn at 2.77–2.82 Å
Mn ×4 at 0.5000 0.8589 0.0000; neighbours 6 O at 1.90–2.21 Å
Mn ×4 at 0.0000 0.7861 0.0000; neighbours 6 O at 1.91–2.20 Å, 1 Mn at 2.82 Å
O ×8 at 0.7732 0.8588 0.7642; neighbours 3 Mn at 1.91–2.21 Å, 3 Li at 2.09–2.13 Å
O ×8 at 0.2755 0.7851 0.7673; neighbours 3 Mn at 1.91–2.20 Å, 3 Li at 2.06–2.13 Å
O ×8 at 0.7360 0.5743 0.7898; neighbours 2 Mn at 1.90–1.93 Å, 4 Li at 2.00–2.40 Å
O ×4 at 0.2795 0.5000 0.7640; neighbours 2 Mn at 1.90 Å, 4 Li at 2.06–2.24 Å
Volume 121.1 Å³ per formula unit, formation energy -705 kcal/mol

---

### MgC2O4
Space group P2_1/c (No. 14), 14 atoms in the conventional cell
Cell: a = 5.365 Å, b = 4.990 Å, c = 6.017 Å, β = 120.09 °
Mg ×2 at 0.0000 0.5000 0.5000; neighbours 6 O at 1.99–2.22 Å
C ×4 at 0.5444 0.6229 0.5891; neighbours 2 O at 1.24–1.26 Å, 1 C at 1.54 Å
O ×4 at 0.3567 0.7194 0.6290; neighbours 1 C at 1.24 Å, 1 Mg at 1.99 Å
O ×4 at 0.7994 0.7073 0.6796; neighbours 1 C at 1.26 Å, 2 Mg at 2.14–2.22 Å
Volume 69.7 Å³ per formula unit, formation energy -303 kcal/mol

---

### Zn3P2O12
Space group P2_1/c (No. 14), 68 atoms in the conventional cell
Cell: a = 5.092 Å, b = 10.791 Å, c = 17.652 Å, β = 96.70 °
Zn ×4 at 0.8227 0.8463 0.7823; neighbours 4 O at 1.85–2.18 Å
Zn ×4 at 0.7006 0.6523 0.5136; neighbours 4 O at 1.91–1.98 Å
Zn ×4 at 0.7967 0.3630 0.9908; neighbours 4 O at 1.90–2.03 Å
P ×4 at 0.7594 0.9068 0.6012; neighbours 4 O at 1.52–1.58 Å
P ×4 at 0.8254 0.1091 0.0840; neighbours 4 O at 1.51–1.56 Å
O ×4 at 0.8696 0.8082 0.5470; neighbours 1 P at 1.58 Å, 2 Zn at 1.95–1.99 Å
O ×4 at 0.6694 0.1957 0.0248; neighbours 1 P at 1.55 Å, 2 Zn at 1.98–2.03 Å
O ×4 at 0.8601 0.0323 0.5776; neighbours 1 P at 1.52 Å, 1 Zn at 1.90 Å
O ×4 at 0.6919 0.9837 0.0828; neighbours 1 P at 1.51 Å, 1 Zn at 1.91 Å
O ×4 at 0.8778 0.8782 0.6824; neighbours 1 P at 1.52 Å, 1 Zn at 1.85 Å
O ×4 at 0.8250 0.1676 0.1647; neighbours 1 P at 1.56 Å, 1 Zn at 1.93 Å
O ×4 at 0.4606 0.8965 0.5935; neighbours 1 P at 1.52 Å, 1 Zn at 1.90 Å
O ×4 at 0.1178 0.1047 0.0726; neighbours 1 P at 1.53 Å, 1 Zn at 1.94 Å
O ×4 at 0.3941 0.6860 0.7333; neighbours 1 O at 1.25 Å
O ×4 at 0.3286 0.3184 0.1653; neighbours 1 O at 1.28 Å, 1 Zn at 2.18 Å
O ×4 at 0.4739 0.9423 0.7872; neighbours 1 Zn at 2.07 Å
O ×4 at 0.4627 0.6381 0.7971; neighbours 2 O at 1.25–1.28 Å
Volume 240.8 Å³ per formula unit, formation energy -571 kcal/mol

---

### Mg14WSi
Space group Amm2 (No. 38), 32 atoms in the conventional cell
Cell: a = 10.135 Å, b = 6.049 Å, c = 10.755 Å
Mg ×2 at 0.0000 0.5000 0.6664; neighbours 12 Mg at 3.02–3.23 Å
Mg ×2 at 0.0000 0.0000 0.6668; neighbours 12 Mg at 3.02–3.22 Å
Mg ×4 at 0.5000 0.7498 0.4125; neighbours 8 Mg at 3.00–3.08 Å, 1 Si at 3.00 Å, 2 W at 3.04–3.13 Å
Mg ×4 at 0.0000 0.7482 0.4189; neighbours 12 Mg at 3.00–3.24 Å
Mg ×8 at 0.2673 0.7517 0.5848; neighbours 1 W at 2.93 Å, 1 Si at 2.96 Å, 10 Mg at 3.00–3.24 Å
Mg ×4 at 0.2498 0.0000 0.3307; neighbours 11 Mg at 3.03–3.12 Å, 1 Si at 3.06 Å
Mg ×4 at 0.2571 0.5000 0.3270; neighbours 1 W at 3.00 Å, 11 Mg at 3.01–3.17 Å
Si ×2 at 0.5000 0.5000 0.6717; neighbours 8 Mg at 2.96–3.06 Å, 2 W at 3.02 Å
W ×2 at 0.5000 0.0000 0.6674; neighbours 10 Mg at 2.93–3.13 Å, 2 Si at 3.02 Å
Volume 329.7 Å³ per formula unit, formation energy 64 kcal/mol

---

### Li5Fe8B8O24
Space group P1 (No. 1), 45 atoms in the conventional cell
Cell: a = 5.168 Å, b = 8.880 Å, c = 11.127 Å, α = 113.19 °, β = 102.10 °, γ = 90.30 °
Li ×1 at 0.8617 0.1946 0.3929; neighbours 4 O at 1.90–2.04 Å
Li ×1 at 0.6696 0.3139 0.6423; neighbours 4 O at 1.89–2.04 Å
Li ×1 at 0.3948 0.0575 0.1069; neighbours 4 O at 1.91–2.18 Å
Li ×1 at 0.1074 0.4573 0.9005; neighbours 4 O at 1.91–1.97 Å
Li ×1 at 0.5881 0.9079 0.8449; neighbours 4 O at 1.88–2.03 Å
Fe ×1 at 0.5977 0.5909 0.8717; neighbours 5 O at 1.95–2.20 Å
Fe ×1 at 0.8972 0.8856 0.1227; neighbours 5 O at 1.89–2.08 Å
Fe ×1 at 0.1637 0.4852 0.6159; neighbours 5 O at 1.96–2.25 Å
Fe ×1 at 0.3458 0.0224 0.3732; neighbours 5 O at 1.94–2.19 Å
Fe ×1 at 0.6540 0.9715 0.6214; neighbours 5 O at 1.87–2.14 Å
Fe ×1 at 0.8455 0.5155 0.3554; neighbours 5 O at 1.85–2.04 Å
Fe ×1 at 0.1022 0.0971 0.8711; neighbours 5 O at 1.97–2.16 Å
Fe ×1 at 0.3921 0.4144 0.1230; neighbours 5 O at 1.94–2.23 Å
B ×1 at 0.3558 0.3504 0.3615; neighbours 3 O at 1.37–1.39 Å
B ×1 at 0.1104 0.7698 0.8767; neighbours 3 O at 1.36–1.40 Å
B ×1 at 0.8430 0.8503 0.3684; neighbours 3 O at 1.33–1.41 Å
B ×1 at 0.5964 0.2622 0.8625; neighbours 3 O at 1.37–1.39 Å
B ×1 at 0.1385 0.1451 0.6183; neighbours 3 O at 1.36–1.40 Å
B ×1 at 0.3751 0.7301 0.1122; neighbours 3 O at 1.34–1.40 Å
B ×1 at 0.6625 0.6361 0.6179; neighbours 3 O at 1.36–1.39 Å
B ×1 at 0.8976 0.2212 0.1214; neighbours 3 O at 1.37 Å
O ×1 at 0.8702 0.7873 0.9170; neighbours 1 B at 1.40 Å, 1 Li at 2.03 Å, 2 Fe at 2.06 Å
O ×1 at 0.5527 0.5224 0.6547; neighbours 1 B at 1.39 Å, 1 Li at 1.91 Å, 2 Fe at 1.96–2.20 Å
O ×1 at 0.7696 0.0844 0.1223; neighbours 1 B at 1.38 Å, 1 Fe at 1.89 Å, 1 Li at 1.91 Å
O ×1 at 0.4917 0.2203 0.3663; neighbours 1 B at 1.37 Å, 1 Li at 1.90 Å, 1 Fe at 1.94 Å
O ×1 at 0.1064 0.3660 0.3911; neighbours 1 B at 1.39 Å, 1 Li at 1.98 Å, 2 Fe at 1.99–2.25 Å
O ×1 at 0.1973 0.6150 0.8285; neighbours 1 B at 1.38 Å, 1 Li at 1.96 Å, 2 Fe at 2.06–2.15 Å
O ×1 at 0.7384 0.3800 0.8447; neighbours 1 B at 1.37 Å, 2 Li at 1.91–2.04 Å, 1 Fe at 1.95 Å
O ×1 at 0.9417 0.9638 0.3252; neighbours 1 B at 1.41 Å, 1 Li at 1.97 Å, 2 Fe at 2.04 Å
O ×1 at 0.2814 0.8858 0.1582; neighbours 1 B at 1.40 Å, 2 Fe at 1.94–2.16 Å, 1 Li at 1.95 Å
O ×1 at 0.3910 0.1220 0.5912; neighbours 1 B at 1.40 Å, 2 Fe at 1.98–2.19 Å, 1 Li at 2.04 Å
O ×1 at 0.9996 0.2641 0.5947; neighbours 1 B at 1.36 Å, 2 Li at 1.89–2.04 Å, 1 Fe at 2.04 Å
O ×1 at 0.6178 0.7203 0.0779; neighbours 1 B at 1.38 Å, 2 Fe at 1.89–2.10 Å
O ×1 at 0.3605 0.2922 0.9025; neighbours 1 B at 1.38 Å, 1 Li at 1.97 Å, 2 Fe at 2.05–2.23 Å
O ×1 at 0.6290 0.8926 0.4279; neighbours 1 B at 1.38 Å, 2 Fe at 1.96–2.01 Å
O ×1 at 0.6910 0.1080 0.8319; neighbours 1 B at 1.39 Å, 1 Li at 1.92 Å, 2 Fe at 2.09–2.14 Å
O ×1 at 0.0283 0.0407 0.6631; neighbours 1 B at 1.38 Å, 2 Fe at 1.93–2.11 Å
O ×1 at 0.2252 0.5953 0.0928; neighbours 1 B at 1.34 Å, 1 Fe at 1.94 Å, 1 Li at 1.96 Å
O ×1 at 0.7794 0.3658 0.1565; neighbours 1 B at 1.37 Å, 2 Fe at 2.04 Å
O ×1 at 0.8675 0.5959 0.5542; neighbours 1 B at 1.37 Å, 2 Fe at 1.97–2.02 Å
O ×1 at 0.5724 0.7881 0.6542; neighbours 1 B at 1.36 Å, 1 Fe at 1.87 Å, 1 Li at 1.95 Å
O ×1 at 0.9558 0.7107 0.3506; neighbours 1 B at 1.33 Å, 1 Fe at 1.85 Å
O ×1 at 0.2606 0.9057 0.8924; neighbours 1 B at 1.36 Å, 2 Li at 1.88–2.18 Å, 1 Fe at 1.97 Å
O ×1 at 0.4640 0.4679 0.3298; neighbours 1 B at 1.38 Å, 2 Fe at 1.95–2.11 Å
O ×1 at 0.1389 0.2105 0.0856; neighbours 1 B at 1.38 Å, 1 Li at 1.95 Å, 2 Fe at 2.08–2.16 Å
Volume 456.8 Å³ per formula unit, formation energy -2285 kcal/mol

---

### HoCO4
Space group P2_12_12_1 (No. 19), 24 atoms in the conventional cell
Cell: a = 4.755 Å, b = 7.074 Å, c = 8.568 Å
Ho ×4 at 0.0320 0.1275 0.1631; neighbours 10 O at 2.22–3.22 Å
C ×4 at 0.0094 0.0428 0.8325; neighbours 3 O at 1.27–1.29 Å
O ×4 at 0.9698 0.3122 0.3700; neighbours 2 Ho at 2.22–2.25 Å
O ×4 at 0.5398 0.0616 0.2154; neighbours 1 C at 1.27 Å, 2 Ho at 2.43–2.50 Å
O ×4 at 0.7674 0.4266 0.1277; neighbours 1 C at 1.29 Å, 3 Ho at 2.48–2.76 Å
O ×4 at 0.3144 0.3856 0.0828; neighbours 1 C at 1.28 Å, 3 Ho at 2.35–3.22 Å
Volume 72.1 Å³ per formula unit, formation energy -312 kcal/mol